Crystal structure (computed, ±0.7 kcal/mol per atom)

MoWO6
Space group P1 (No. 1), 16 atoms in the conventional cell
Cell: a = 5.219 Å, b = 5.281 Å, c = 7.705 Å, α = 89.99 °, β = 89.98 °, γ = 89.96 °
Mo ×1 at 0.5353 0.9914 0.9704
Mo ×1 at 0.0231 0.5062 0.5385
W ×1 at 0.5224 0.9940 0.4622
W ×1 at 0.0353 0.5089 0.0297
O ×1 at 0.7025 0.7059 0.4679
O ×1 at 0.7779 0.2118 0.0232
O ×1 at 0.2770 0.2845 0.5338
O ×1 at 0.1967 0.7967 0.9732
O ×1 at 0.2025 0.7924 0.5340
O ×1 at 0.2788 0.2882 0.9728
O ×1 at 0.7788 0.2150 0.4694
O ×1 at 0.6967 0.7045 0.0249
O ×1 at 0.0561 0.5094 0.2559
O ×1 at 0.4330 0.0080 0.2435
O ×1 at 0.5525 0.9896 0.7458
O ×1 at 0.9313 0.4937 0.7546
Volume 106.2 Å³ per formula unit, formation energy -380 kcal/mol